Relaxed crystal structures (calculated, from a machine-learned potential, ±0.04 eV per atom)

Sr2CrUO6
Space group Fm-3m (No. 225), 40 atoms in the conventional cell
Cell: a = 8.151 Å
Sr ×8 at 0.7500 0.2500 0.7500
U ×4 at 0.5000 0.0000 0.5000
Cr ×4 at 0.5000 0.0000 0.0000
O ×24 at 0.2588 0.0000 0.0000
Volume 135.4 Å³ per formula unit, formation energy −32.09 eV per formula unit
Same arrangement of atoms: Rb2NaYI6, Sr2AlNbO6, Cs2LiTaBr6, Rb2EuAuCl6

---

Sr2Y2Cr2O7
Space group Ima2 (No. 46), 52 atoms in the conventional cell
Cell: a = 23.847 Å, b = 5.486 Å, c = 5.445 Å
Sr ×8 at 0.3584 0.5121 0.4760
Y ×4 at 0.0000 0.5000 0.4691
Y ×4 at 0.2500 0.0430 0.5173
Cr ×8 at 0.4368 0.4998 0.9676
O ×4 at 0.2500 0.4338 0.4256
O ×8 at 0.4391 0.7303 0.2372
O ×8 at 0.4371 0.2702 0.6970
O ×8 at 0.3372 0.9735 0.4562
Volume 178.1 Å³ per formula unit, formation energy −38.97 eV per formula unit

---

CrTa2O6
Space group P2_1/c (No. 14), 18 atoms in the conventional cell
Cell: a = 4.731 Å, b = 4.740 Å, c = 10.329 Å, β = 115.98 °
Ta ×4 at 0.1692 0.9844 0.1676
Cr ×2 at 0.5000 0.0000 0.5000
O ×4 at 0.8109 0.8111 0.9988
O ×4 at 0.1061 0.7712 0.3135
O ×4 at 0.5254 0.3133 0.8249
Volume 104.1 Å³ per formula unit, formation energy −25.35 eV per formula unit

---

Cr3Ta8O24
Space group Pmm2 (No. 25), 35 atoms in the conventional cell
Cell: a = 6.647 Å, b = 6.648 Å, c = 9.091 Å
Ta ×1 at 0.5000 0.0000 0.1735
Ta ×1 at 0.0000 0.0000 0.3322
Ta ×1 at 0.5000 0.5000 0.0089
Ta ×1 at 0.5000 0.5000 0.6360
Ta ×1 at 0.0000 0.5000 0.8299
Ta ×1 at 0.0000 0.5000 0.1924
Ta ×1 at 0.0000 0.0000 0.6659
Ta ×1 at 0.5000 0.0000 0.8361
Cr ×1 at 0.0000 0.0000 0.9994
Cr ×1 at 0.5000 0.0000 0.5043
Cr ×1 at 0.0000 0.5000 0.4986
O ×2 at 0.6968 0.0000 0.9971
O ×2 at 0.6986 0.0000 0.3327
O ×2 at 0.7006 0.0000 0.6716
O ×2 at 0.5000 0.6971 0.8322
O ×2 at 0.5000 0.7122 0.1442
O ×2 at 0.5000 0.7147 0.5143
O ×2 at 0.0000 0.8049 0.5007
O ×2 at 0.0000 0.8026 0.8320
O ×2 at 0.0000 0.8060 0.1675
O ×2 at 0.8090 0.5000 0.3352
O ×2 at 0.8039 0.5000 0.6722
O ×2 at 0.8036 0.5000 0.9959
Volume 401.7 Å³ per formula unit, formation energy −100.12 eV per formula unit

---

CrTaO4
Space group I4_1md (No. 109), 24 atoms in the conventional cell
Cell: a = 6.559 Å, c = 6.007 Å
Ta ×4 at 0.5000 0.5000 0.2606
Cr ×4 at 0.0000 0.0000 0.2499
O ×8 at 0.5000 0.8045 0.2493
O ×8 at 0.5000 0.8019 0.7455
Volume 64.6 Å³ per formula unit, formation energy −16.77 eV per formula unit
Same arrangement of atoms: RhAsO4, TaVO4, RhNbO4, VSbO4

---

CrTa2O8
Space group P-1 (No. 2), 22 atoms in the conventional cell
Cell: a = 5.397 Å, b = 5.956 Å, c = 8.706 Å, α = 83.87 °, β = 87.91 °, γ = 73.59 °
Ta ×2 at 0.3803 0.8619 0.6460
Ta ×2 at 0.2592 0.7237 0.2615
Cr ×2 at 0.2366 0.2927 0.0239
O ×2 at 0.8489 0.9378 0.9154
O ×2 at 0.5750 0.7067 0.1421
O ×2 at 0.4825 0.7828 0.8533
O ×2 at 0.1007 0.5764 0.1024
O ×2 at 0.6111 0.0820 0.5981
O ×2 at 0.9177 0.8848 0.3231
O ×2 at 0.6337 0.5481 0.6133
O ×2 at 0.8833 0.2986 0.3630
Volume 133.5 Å³ per formula unit, formation energy −24.94 eV per formula unit

---

Cr3Ta8O24
Space group Imm2 (No. 44), 70 atoms in the conventional cell
Cell: a = 6.625 Å, b = 6.652 Å, c = 18.312 Å
Ta ×2 at 0.0000 0.5000 0.1759
Ta ×2 at 0.0000 0.5000 0.3477
Ta ×2 at 0.5000 0.0000 0.4987
Ta ×2 at 0.5000 0.5000 0.4141
Ta ×2 at 0.0000 0.0000 0.0859
Ta ×2 at 0.5000 0.5000 0.0769
Ta ×2 at 0.5000 0.0000 0.1677
Ta ×2 at 0.5000 0.0000 0.3303
Cr ×2 at 0.5000 0.5000 0.2462
Cr ×2 at 0.0000 0.0000 0.2562
Cr ×2 at 0.0000 0.5000 0.4999
O ×4 at 0.2865 0.5000 0.0100
O ×4 at 0.3083 0.5000 0.4998
O ×4 at 0.3069 0.5000 0.3341
O ×4 at 0.0000 0.3098 0.4191
O ×4 at 0.0000 0.3032 0.2495
O ×4 at 0.5000 0.2013 0.4190
O ×4 at 0.0000 0.6987 0.0854
O ×4 at 0.6984 0.5000 0.1649
O ×4 at 0.2181 0.0000 0.3200
O ×4 at 0.8030 0.0000 0.1633
O ×4 at 0.5000 0.8023 0.0839
O ×4 at 0.5000 0.7968 0.2431
Volume 403.5 Å³ per formula unit, formation energy −98.92 eV per formula unit

---

Zn2CrTa2O8
Space group P-1 (No. 2), 26 atoms in the conventional cell
Cell: a = 5.199 Å, b = 5.933 Å, c = 9.947 Å, α = 105.13 °, β = 90.94 °, γ = 91.07 °
Ta ×2 at 0.2313 0.9699 0.2339
Ta ×2 at 0.2651 0.7146 0.7651
Zn ×2 at 0.2648 0.1261 0.5585
Zn ×2 at 0.2376 0.5675 0.4400
Cr ×2 at 0.2496 0.3555 0.0027
O ×2 at 0.5587 0.9819 0.1449
O ×2 at 0.9323 0.7937 0.8554
O ×2 at 0.0715 0.7128 0.1204
O ×2 at 0.4127 0.5531 0.8816
O ×2 at 0.9352 0.0878 0.3616
O ×2 at 0.5619 0.7099 0.6359
O ×2 at 0.8652 0.5541 0.3868
O ×2 at 0.6373 0.1551 0.6132
Volume 148.0 Å³ per formula unit, formation energy −32.72 eV per formula unit

---

Relaxed crystal structures (±0.04 eV/atom)

CrTcO3
Space group Pm-3m (No. 221), 5 atoms in the conventional cell
Cell: a = 3.837 Å
Cr ×1
Tc ×1; neighbours 6 O at 1.92 Å
O ×3; neighbours 2 Tc at 1.92 Å
Volume 56.5 Å³ per formula unit, formation energy -1.034 eV/atom
Same arrangement of atoms: AgMgF3, CsNaO3

Cr5Te3O18
Space group C2 (No. 5), 104 atoms in the conventional cell
Cell: a = 14.043 Å, b = 8.477 Å, c = 10.095 Å, β = 96.71 °
Cr ×4; neighbours 6 O at 1.76–2.03 Å
Cr ×4; neighbours 6 O at 1.74–2.04 Å
Cr ×4; neighbours 6 O at 1.78–2.10 Å
Cr ×4; neighbours 6 O at 1.91–2.06 Å
Cr ×2; neighbours 6 O at 1.93–2.00 Å
Cr ×2; neighbours 6 O at 1.93–2.00 Å
Te ×4; neighbours 6 O at 1.87–2.03 Å
Te ×4; neighbours 6 O at 1.85–2.06 Å
Te ×4; neighbours 6 O at 1.85–2.05 Å
O ×4; neighbours 1 Te at 1.87 Å, 1 Cr at 1.91 Å
O ×4; neighbours 2 Cr at 1.88–1.96 Å, 1 Te at 2.06 Å
O ×4; neighbours 1 Te at 1.91 Å, 2 Cr at 1.95–1.98 Å
O ×4; neighbours 2 Cr at 1.94–2.00 Å, 1 Te at 1.95 Å
O ×4; neighbours 1 Te at 1.85 Å, 1 Cr at 1.91 Å
O ×4; neighbours 1 Te at 1.85 Å, 1 Cr at 1.93 Å
O ×4; neighbours 1 Te at 1.85 Å, 1 Cr at 1.93 Å
O ×4; neighbours 2 Cr at 1.94–2.04 Å, 1 Te at 1.97 Å
O ×4; neighbours 1 Cr at 1.76 Å, 1 Te at 1.98 Å
O ×4; neighbours 1 Te at 1.92 Å, 2 Cr at 2.00–2.03 Å
O ×4; neighbours 2 Cr at 1.93–1.96 Å, 1 Te at 1.96 Å
O ×4; neighbours 3 Cr at 1.99–2.06 Å, 1 Te at 2.03 Å
O ×4; neighbours 1 Cr at 1.78 Å, 1 Te at 1.94 Å
O ×4; neighbours 1 Cr at 1.74 Å, 1 Te at 2.00 Å
O ×4; neighbours 1 Te at 1.86 Å, 1 Cr at 1.90 Å
O ×4; neighbours 3 Cr at 2.00–2.10 Å, 1 Te at 2.05 Å
O ×4; neighbours 1 Te at 1.89 Å, 2 Cr at 1.98 Å
O ×4; neighbours 2 Cr at 1.94–2.00 Å, 1 Te at 1.96 Å
Volume 298.4 Å³ per formula unit, formation energy -1.524 eV/atom

Cr2TeO6
Space group P4_2/mnm (No. 136), 18 atoms in the conventional cell
Cell: a = 4.533 Å, c = 8.991 Å
Cr ×4; neighbours 6 O at 1.96–1.98 Å
Te ×2; neighbours 6 O at 1.92 Å
O ×4; neighbours 1 Te at 1.92 Å, 2 Cr at 1.96 Å
O ×8; neighbours 1 Te at 1.92 Å, 2 Cr at 1.97 Å
Volume 92.4 Å³ per formula unit, formation energy -1.888 eV/atom
Same arrangement of atoms: Mn2TeO6, Cr2VO6, Rh2ReO6, Li2TiF6

Cr3V3Te2O16
Space group P1 (No. 1), 24 atoms in the conventional cell
Cell: a = 5.826 Å, b = 5.843 Å, c = 9.085 Å, α = 89.11 °, β = 88.97 °, γ = 60.23 °
V ×1; neighbours 6 O at 1.79–2.08 Å
V ×1; neighbours 6 O at 1.80–2.09 Å, 1 V at 2.85 Å
V ×1; neighbours 6 O at 1.94–2.04 Å, 1 V at 2.85 Å
Cr ×1; neighbours 6 O at 1.94–2.01 Å
Cr ×1; neighbours 6 O at 1.94–2.01 Å
Cr ×1; neighbours 6 O at 1.95–2.00 Å
Te ×1; neighbours 6 O at 1.89–1.98 Å
Te ×1; neighbours 6 O at 1.89–1.98 Å
O ×1; neighbours 1 Te at 1.89 Å, 1 Cr at 2.00 Å, 1 V at 2.09 Å
O ×1; neighbours 1 Te at 1.95 Å, 2 Cr at 1.98 Å
O ×1; neighbours 1 V at 1.86 Å, 2 Cr at 1.94 Å
O ×1; neighbours 1 V at 1.79 Å, 2 Cr at 1.96 Å
O ×1; neighbours 2 V at 1.80–1.96 Å, 1 Cr at 1.95 Å
O ×1; neighbours 1 Te at 1.89 Å, 1 Cr at 2.00 Å, 1 V at 2.03 Å
O ×1; neighbours 1 V at 1.94 Å, 1 Te at 1.98 Å, 1 Cr at 2.00 Å
O ×1; neighbours 1 V at 1.93 Å, 1 Te at 1.98 Å, 1 Cr at 1.99 Å
O ×1; neighbours 1 Te at 1.89 Å, 2 Cr at 2.01 Å
O ×1; neighbours 1 Te at 1.89 Å, 2 V at 2.03–2.06 Å
O ×1; neighbours 1 V at 1.93 Å, 1 Te at 1.98 Å, 1 Cr at 2.00 Å
O ×1; neighbours 1 Te at 1.96 Å, 1 V at 1.98 Å, 1 Cr at 1.99 Å
O ×1; neighbours 2 V at 1.86–1.94 Å, 1 Cr at 1.95 Å
O ×1; neighbours 1 Te at 1.89 Å, 1 Cr at 2.00 Å, 1 V at 2.07 Å
O ×1; neighbours 2 V at 1.93–2.04 Å, 1 Te at 1.98 Å
O ×1; neighbours 1 Te at 1.89 Å, 1 Cr at 2.00 Å, 1 V at 2.08 Å
Volume 268.4 Å³ per formula unit, formation energy -1.941 eV/atom

CrW2TeO12
Space group P1 (No. 1), 16 atoms in the conventional cell
Cell: a = 4.985 Å, b = 5.249 Å, c = 7.222 Å, α = 86.25 °, β = 89.99 °, γ = 89.96 °
Cr ×1; neighbours 6 O at 1.63–2.11 Å
Te ×1; neighbours 6 O at 1.89 Å
W ×1; neighbours 6 O at 1.72–2.21 Å
W ×1; neighbours 6 O at 1.73–2.21 Å
O ×1; neighbours 1 W at 1.89 Å, 1 Te at 1.90 Å
O ×1; neighbours 1 Cr at 1.63 Å, 1 W at 2.21 Å
O ×1; neighbours 1 W at 1.73 Å, 1 Cr at 2.11 Å
O ×1; neighbours 1 W at 1.89 Å, 1 Te at 1.90 Å
O ×1; neighbours 1 W at 1.74 Å, 1 Cr at 2.10 Å
O ×1; neighbours 1 Te at 1.90 Å, 1 W at 1.92 Å
O ×1; neighbours 1 Te at 1.91 Å, 1 W at 1.91 Å
O ×1; neighbours 1 Cr at 1.64 Å, 1 W at 2.19 Å
O ×1; neighbours 1 Te at 1.90 Å, 1 W at 1.91 Å
O ×1; neighbours 1 Cr at 1.64 Å, 1 W at 2.21 Å
O ×1; neighbours 1 W at 1.72 Å, 1 Cr at 2.09 Å
O ×1; neighbours 1 Te at 1.89 Å, 1 W at 1.91 Å
Volume 188.6 Å³ per formula unit, formation energy -1.683 eV/atom

Cr2ThO10
Space group P2_1/c (No. 14), 104 atoms in the conventional cell
Cell: a = 12.872 Å, b = 9.200 Å, c = 18.169 Å, β = 134.59 °
Th ×4; neighbours 9 O at 2.28–2.70 Å
Th ×4; neighbours 8 O at 2.28–3.01 Å
Cr ×4; neighbours 4 O at 1.64–1.66 Å
Cr ×4; neighbours 4 O at 1.58–1.68 Å
Cr ×4; neighbours 4 O at 1.63–1.65 Å
Cr ×4; neighbours 4 O at 1.58–1.68 Å
O ×4; neighbours 1 Cr at 1.58 Å
O ×4; neighbours 1 Th at 2.65 Å
O ×4; neighbours 1 Cr at 1.63 Å, 1 Th at 2.45 Å
O ×4; neighbours 1 Cr at 1.67 Å, 1 Th at 2.28 Å
O ×4; neighbours 1 O at 1.21 Å, 1 Th at 3.01 Å
O ×4; neighbours 1 O at 1.21 Å
O ×4; neighbours 1 Cr at 1.65 Å, 1 Th at 2.43 Å
O ×4; neighbours 1 Cr at 1.68 Å, 1 Th at 2.35 Å
O ×4; neighbours 1 Cr at 1.58 Å
O ×4; neighbours 1 Cr at 1.68 Å, 1 Th at 2.28 Å
O ×4; neighbours 1 Cr at 1.65 Å, 1 Th at 2.43 Å
O ×4; neighbours 1 Cr at 1.64 Å, 1 Th at 2.44 Å
O ×4; neighbours 1 Cr at 1.68 Å, 1 Th at 2.31 Å
O ×4; neighbours 1 Cr at 1.65 Å, 1 Th at 2.34 Å
O ×4; neighbours 1 Cr at 1.66 Å, 1 Th at 2.37 Å
O ×4; neighbours 1 Cr at 1.67 Å, 1 Th at 2.37 Å
O ×4; neighbours 1 Th at 2.70 Å
O ×4; neighbours 1 Cr at 1.64 Å, 1 Th at 2.42 Å
O ×4; neighbours 1 Cr at 1.65 Å, 1 Th at 2.34 Å
O ×4; neighbours 1 Cr at 1.66 Å, 1 Th at 2.34 Å
Volume 191.5 Å³ per formula unit, formation energy -1.752 eV/atom

CrTiO3
Space group Pna2_1 (No. 33), 20 atoms in the conventional cell
Cell: a = 5.271 Å, b = 4.975 Å, c = 7.909 Å
Ti ×4; neighbours 6 O at 1.83–2.43 Å
Cr ×4; neighbours 6 O at 2.04–2.55 Å
O ×4; neighbours 2 Ti at 1.83–2.43 Å, 2 Cr at 2.05–2.07 Å
O ×4; neighbours 2 Ti at 1.85–1.95 Å, 2 Cr at 2.35–2.55 Å
O ×4; neighbours 2 Ti at 1.94–2.08 Å, 2 Cr at 2.04 Å
Volume 51.9 Å³ per formula unit, formation energy -2.657 eV/atom

CrTiO3
Space group P1 (No. 1), 30 atoms in the conventional cell
Cell: a = 5.132 Å, b = 5.148 Å, c = 13.742 Å, α = 91.91 °, β = 90.88 °, γ = 119.58 °
Ti ×1; neighbours 6 O at 1.88–2.12 Å
Ti ×1; neighbours 6 O at 1.93–2.20 Å
Ti ×1; neighbours 6 O at 1.92–2.18 Å
Ti ×1; neighbours 6 O at 1.81–2.46 Å
Ti ×1; neighbours 6 O at 1.88–2.11 Å
Ti ×1; neighbours 6 O at 1.81–2.49 Å
Cr ×1; neighbours 6 O at 2.02–2.45 Å
Cr ×1; neighbours 6 O at 1.94–2.06 Å
Cr ×1; neighbours 6 O at 1.93–2.07 Å
Cr ×1; neighbours 6 O at 2.02–2.41 Å
Cr ×1; neighbours 6 O at 2.02–2.43 Å
Cr ×1; neighbours 6 O at 2.02–2.42 Å
O ×1; neighbours 2 Ti at 1.89–2.18 Å, 2 Cr at 2.02 Å
O ×1; neighbours 1 Ti at 1.81 Å, 2 Cr at 1.94–2.14 Å
O ×1; neighbours 3 Ti at 2.05–2.09 Å, 2 Cr at 2.10–2.41 Å
O ×1; neighbours 2 Ti at 1.88–2.11 Å, 2 Cr at 2.05–2.07 Å
O ×1; neighbours 1 Ti at 1.84 Å, 2 Cr at 1.94–2.02 Å
O ×1; neighbours 3 Ti at 2.05–2.49 Å, 2 Cr at 2.08–2.15 Å
O ×1; neighbours 3 Ti at 1.92–2.18 Å, 2 Cr at 2.11–2.45 Å
O ×1; neighbours 2 Ti at 1.88–2.08 Å, 2 Cr at 2.03–2.17 Å
O ×1; neighbours 1 Ti at 1.81 Å, 2 Cr at 1.96–2.02 Å
O ×1; neighbours 2 Ti at 1.88–2.10 Å, 2 Cr at 2.05 Å
O ×1; neighbours 1 Ti at 1.84 Å, 2 Cr at 1.93–2.03 Å
O ×1; neighbours 3 Ti at 2.04–2.09 Å, 2 Cr at 2.10–2.43 Å
O ×1; neighbours 3 Ti at 1.93–2.19 Å, 2 Cr at 2.10–2.42 Å
O ×1; neighbours 2 Ti at 1.89–2.20 Å, 2 Cr at 2.02–2.03 Å
O ×1; neighbours 1 Ti at 1.81 Å, 2 Cr at 1.94–2.13 Å
O ×1; neighbours 3 Ti at 2.06–2.46 Å, 2 Cr at 2.08–2.17 Å
O ×1; neighbours 1 Ti at 1.81 Å, 2 Cr at 1.97–2.02 Å
O ×1; neighbours 2 Ti at 1.88–2.07 Å, 2 Cr at 2.03–2.18 Å
Volume 52.6 Å³ per formula unit, formation energy -2.624 eV/atom